## MgNi2P2O8 polymorphs (computed, ±8 kJ/mol)

1) Amm2, 133.5 Å³ per formula unit, relative energy 42.9 kJ/mol
   Mg: 4 O at 1.94–2.08 Å
   Ni: 6 O at 1.97–2.20 Å
   P: 4 O at 1.49–1.59 Å
   O: 1 P at 1.49–1.59 Å, 1 to 2 Ni at 1.97–2.20 Å, 0 to 1 Mg at 1.94–2.08 Å

2) Pm, 133.5 Å³ per formula unit, relative energy 42.9 kJ/mol
   Mg: 4 O at 1.94–2.09 Å
   Ni: 6 O at 1.97–2.20 Å
   P: 4 O at 1.49–1.59 Å
   O: 1 P at 1.49–1.59 Å, 1 to 2 Ni at 1.97–2.20 Å, 0 to 1 Mg at 1.94–2.09 Å

3) C2/c, 138.9 Å³ per formula unit, relative energy 0.0 kJ/mol
   Mg: 5 O at 2.05–2.14 Å
   Ni: 4 to 6 O at 1.93–2.31 Å
   P: 4 O at 1.52–1.55 Å
   O: 1 P at 1.52–1.55 Å, 0 to 2 Ni at 1.93–2.31 Å, 0 to 2 Mg at 2.05–2.14 Å